Relaxed crystal structures (calculated, machine-learned potential, ±3 kJ/mol per atom)

CuPrW2O8
Space group P-1 (No. 2), 24 atoms in the conventional cell
Cell: a = 7.218 Å, b = 7.369 Å, c = 7.471 Å, α = 115.10 °, β = 116.01 °, γ = 90.67 °
Pr ×2 at 0.1762 0.2787 0.4467; neighbours 8 O at 2.40–2.63 Å
Cu ×2 at 0.2327 0.7121 0.9930; neighbours 3 O at 1.88–2.32 Å
W ×2 at 0.2728 0.3018 0.0297; neighbours 6 O at 1.78–2.17 Å
W ×2 at 0.6496 0.1084 0.2984; neighbours 6 O at 1.75–2.35 Å
O ×2 at 0.1917 0.3586 0.8019; neighbours 1 W at 1.78 Å, 1 Cu at 2.32 Å, 1 Pr at 2.41 Å
O ×2 at 0.4629 0.5362 0.2598; neighbours 1 W at 1.78 Å, 1 Pr at 2.41 Å
O ×2 at 0.8548 0.0091 0.1984; neighbours 2 W at 1.95–2.07 Å, 1 Pr at 2.40 Å
O ×2 at 0.7130 0.0205 0.4967; neighbours 1 W at 1.75 Å, 1 Pr at 2.49 Å
O ×2 at 0.1764 0.6382 0.5509; neighbours 1 W at 1.80 Å, 2 Pr at 2.42–2.63 Å
O ×2 at 0.4843 0.8286 0.0126; neighbours 1 Cu at 1.92 Å, 3 W at 2.05–2.35 Å
O ×2 at 0.0567 0.3132 0.0918; neighbours 1 W at 1.81 Å, 1 Cu at 1.88 Å, 1 Pr at 2.53 Å
O ×2 at 0.3914 0.1745 0.2609; neighbours 2 W at 1.86–2.17 Å, 1 Pr at 2.44 Å
Volume 156.9 Å³ per formula unit, formation energy -2805 kJ/mol

Sr6Ca2Co5Fe3O24
Space group P1 (No. 1), 40 atoms in the conventional cell
Cell: a = 7.585 Å, b = 7.629 Å, c = 7.639 Å, α = 90.06 °, β = 90.13 °, γ = 90.06 °
Sr ×1 at 0.7493 0.7535 0.7552; neighbours 12 O at 2.54–2.85 Å
Sr ×1 at 0.7503 0.2537 0.7548; neighbours 12 O at 2.56–2.94 Å
Sr ×1 at 0.2495 0.2477 0.7527; neighbours 12 O at 2.58–2.87 Å
Sr ×1 at 0.7500 0.7545 0.2464; neighbours 12 O at 2.59–2.99 Å
Sr ×1 at 0.7518 0.2507 0.2459; neighbours 12 O at 2.53–2.82 Å
Sr ×1 at 0.2497 0.7475 0.2461; neighbours 12 O at 2.56–2.84 Å
Ca ×1 at 0.2478 0.7491 0.7595; neighbours 12 O at 2.42–2.91 Å
Ca ×1 at 0.2501 0.2411 0.2380; neighbours 12 O at 2.47–2.99 Å
Fe ×1 at 0.0013 0.9996 0.0003; neighbours 6 O at 1.86–1.90 Å
Fe ×1 at 0.0016 0.4999 0.9999; neighbours 6 O at 1.85–1.92 Å
Fe ×1 at 0.4984 0.9996 0.9999; neighbours 6 O at 1.85–1.92 Å
Co ×1 at 0.4983 0.5000 0.9998; neighbours 6 O at 1.80–1.98 Å
Co ×1 at 0.0018 0.0004 0.5005; neighbours 6 O at 1.78–2.04 Å
Co ×1 at 0.0018 0.5005 0.5004; neighbours 6 O at 1.78–2.04 Å
Co ×1 at 0.4983 0.0006 0.4997; neighbours 6 O at 1.77–2.04 Å
Co ×1 at 0.4978 0.5005 0.4996; neighbours 6 O at 1.78–2.04 Å
O ×1 at 0.0248 0.9842 0.7584; neighbours 1 Fe at 1.86 Å, 1 Co at 1.98 Å, 1 Ca at 2.47 Å, 3 Sr at 2.63–2.93 Å
O ×1 at 0.9776 0.5094 0.7572; neighbours 1 Fe at 1.86 Å, 1 Co at 1.97 Å, 3 Sr at 2.54–2.87 Å, 1 Ca at 2.74 Å
O ×1 at 0.4735 0.9843 0.7563; neighbours 1 Fe at 1.87 Å, 1 Co at 1.97 Å, 1 Ca at 2.48 Å, 3 Sr at 2.63–2.94 Å
O ×1 at 0.5165 0.5063 0.7652; neighbours 2 Co at 1.80–2.03 Å, 3 Sr at 2.58–2.83 Å, 1 Ca at 2.76 Å
O ×1 at 0.9854 0.0109 0.2424; neighbours 1 Fe at 1.86 Å, 1 Co at 1.98 Å, 3 Sr at 2.55–2.84 Å, 1 Ca at 2.67 Å
O ×1 at 0.0320 0.4818 0.2436; neighbours 1 Fe at 1.88 Å, 1 Co at 1.98 Å, 1 Ca at 2.47 Å, 3 Sr at 2.61–2.99 Å
O ×1 at 0.5171 0.0089 0.2429; neighbours 1 Fe at 1.86 Å, 1 Co at 1.97 Å, 3 Sr at 2.56–2.84 Å, 1 Ca at 2.69 Å
O ×1 at 0.4757 0.4882 0.2341; neighbours 2 Co at 1.80–2.04 Å, 1 Ca at 2.54 Å, 3 Sr at 2.62–2.91 Å
O ×1 at 0.7512 0.0057 0.9805; neighbours 2 Fe at 1.90–1.92 Å, 4 Sr at 2.56–2.79 Å
O ×1 at 0.7578 0.4960 0.0226; neighbours 1 Fe at 1.86 Å, 1 Co at 1.98 Å, 4 Sr at 2.53–2.84 Å
O ×1 at 0.2490 0.9983 0.0232; neighbours 2 Fe at 1.89 Å, 2 Ca at 2.47–2.77 Å, 2 Sr at 2.56–2.81 Å
O ×1 at 0.2430 0.5126 0.9712; neighbours 1 Fe at 1.85 Å, 1 Co at 1.95 Å, 2 Ca at 2.42–2.91 Å, 2 Sr at 2.62–2.76 Å
O ×1 at 0.7331 0.0012 0.5168; neighbours 2 Co at 1.79–2.04 Å, 4 Sr at 2.63–2.82 Å
O ×1 at 0.7657 0.5006 0.4809; neighbours 2 Co at 1.80–2.04 Å, 4 Sr at 2.62–2.85 Å
O ×1 at 0.2655 0.0052 0.4788; neighbours 2 Co at 1.77–2.01 Å, 2 Ca at 2.58–2.91 Å, 2 Sr at 2.65–2.79 Å
O ×1 at 0.2355 0.5070 0.5247; neighbours 2 Co at 1.78–2.00 Å, 2 Ca at 2.57–2.99 Å, 2 Sr at 2.64–2.81 Å
O ×1 at 0.9964 0.7509 0.0116; neighbours 2 Fe at 1.90–1.92 Å, 3 Sr at 2.59–2.71 Å, 1 Ca at 2.71 Å
O ×1 at 0.0086 0.2487 0.9903; neighbours 2 Fe at 1.90–1.92 Å, 3 Sr at 2.58–2.76 Å, 1 Ca at 2.63 Å
O ×1 at 0.5026 0.7566 0.0082; neighbours 1 Fe at 1.86 Å, 1 Co at 1.96 Å, 3 Sr at 2.61–2.69 Å, 1 Ca at 2.71 Å
O ×1 at 0.4919 0.2423 0.9919; neighbours 1 Fe at 1.85 Å, 1 Co at 1.97 Å, 3 Sr at 2.59–2.76 Å, 1 Ca at 2.63 Å
O ×1 at 0.0013 0.7675 0.4925; neighbours 2 Co at 1.78–2.04 Å, 3 Sr at 2.67–2.78 Å, 1 Ca at 2.77 Å
O ×1 at 0.0016 0.2334 0.5089; neighbours 2 Co at 1.78–2.04 Å, 3 Sr at 2.65–2.76 Å, 1 Ca at 2.80 Å
O ×1 at 0.4985 0.7338 0.4943; neighbours 2 Co at 1.78–2.04 Å, 3 Sr at 2.67–2.76 Å, 1 Ca at 2.78 Å
O ×1 at 0.4976 0.2674 0.5045; neighbours 2 Co at 1.78–2.03 Å, 3 Sr at 2.68–2.77 Å, 1 Ca at 2.77 Å
Volume 442.0 Å³ per formula unit, formation energy -7831 kJ/mol


Relaxed crystal structures (±0.07 eV per atom)

DyH18B3C2S
Space group P2_1/c (No. 14), 100 atoms in the conventional cell
Cell: a = 5.442 Å, b = 21.570 Å, c = 7.980 Å, β = 99.89 °
Dy ×4; neighbours 11 H at 2.25–2.38 Å, 5 B at 2.45–2.77 Å, 1 S at 2.89 Å
B ×4; neighbours 4 H at 1.22 Å, 2 Dy at 2.74–2.77 Å
B ×4; neighbours 4 H at 1.19–1.24 Å, 1 Dy at 2.45 Å
B ×4; neighbours 4 H at 1.22 Å, 2 Dy at 2.75 Å
H ×4; neighbours 1 B at 1.22 Å, 1 Dy at 2.38 Å
H ×4; neighbours 1 B at 1.22 Å, 1 Dy at 2.30 Å
H ×4; neighbours 1 B at 1.22 Å, 1 Dy at 2.28 Å
H ×4; neighbours 1 B at 1.23 Å, 1 Dy at 2.35 Å
H ×4; neighbours 1 B at 1.19 Å
H ×4; neighbours 1 B at 1.23 Å, 1 Dy at 2.28 Å
H ×4; neighbours 1 B at 1.24 Å, 1 Dy at 2.25 Å
H ×4; neighbours 1 B at 1.23 Å, 1 Dy at 2.29 Å
H ×4; neighbours 1 B at 1.22 Å, 1 Dy at 2.33 Å
H ×4; neighbours 1 B at 1.22 Å, 1 Dy at 2.30 Å
H ×4; neighbours 1 B at 1.22 Å, 1 Dy at 2.35 Å
H ×4; neighbours 1 B at 1.22 Å, 1 Dy at 2.31 Å
H ×4; neighbours 1 C at 1.09 Å
H ×4; neighbours 1 C at 1.09 Å
H ×4; neighbours 1 C at 1.09 Å
H ×4; neighbours 1 C at 1.09 Å
H ×4; neighbours 1 C at 1.09 Å
H ×4; neighbours 1 C at 1.09 Å
C ×4; neighbours 3 H at 1.09 Å, 1 S at 1.80 Å
C ×4; neighbours 3 H at 1.09 Å, 1 S at 1.80 Å
S ×4; neighbours 2 C at 1.80 Å, 1 Dy at 2.89 Å
Volume 230.7 Å³ per formula unit, formation energy -6.63 eV per formula unit

---

Np3In
Space group Pm-3m (No. 221), 4 atoms in the conventional cell
Cell: a = 4.641 Å
Np ×3; neighbours 14 Np at 3.28–4.64 Å, 4 In at 3.28 Å
In ×1; neighbours 12 Np at 3.28 Å
Volume 100.0 Å³ per formula unit, formation energy 0.15 eV per formula unit

---

Ba3SbI3
Space group I4_132 (No. 214), 56 atoms in the conventional cell
Cell: a = 13.913 Å
Ba ×24; neighbours 2 Sb at 3.40 Å, 4 I at 3.50–3.56 Å
Sb ×8; neighbours 6 Ba at 3.40 Å
I ×24; neighbours 4 Ba at 3.50–3.56 Å
Volume 336.7 Å³ per formula unit, formation energy -12.77 eV per formula unit